# Crystal structures (calculated, ±1.5 kcal/mol per atom)

ErB6
Space group Pm-3m (No. 221), 7 atoms in the conventional cell
Cell: a = 4.073 Å
Er ×1; neighbours 24 B at 2.99 Å, 6 Er at 4.07 Å
B ×6; neighbours 5 B at 1.62–1.74 Å, 4 Er at 2.99 Å
Volume 67.6 Å³ per formula unit, formation energy -63 kcal/mol
Same arrangement of atoms: SmB6, NdB6, LaB6, LuB6

Sr3N2
Space group Immm (No. 71), 10 atoms in the conventional cell
Cell: a = 3.837 Å, b = 5.224 Å, c = 12.106 Å
Sr ×2; neighbours 4 N at 2.70 Å
Sr ×4; neighbours 4 N at 2.56–2.67 Å
N ×4; neighbours 6 Sr at 2.56–2.70 Å
Volume 121.3 Å³ per formula unit, formation energy -59 kcal/mol

Mg16PuAl12
Space group R3m (No. 160), 87 atoms in the conventional cell
Cell: a = 15.053 Å, c = 8.850 Å
Pu ×3; neighbours 7 Mg at 3.08–3.55 Å, 9 Al at 3.19–3.21 Å
Mg ×9; neighbours 7 Mg at 3.04–3.51 Å, 6 Al at 3.05–3.11 Å
Mg ×9; neighbours 5 Al at 2.83–3.20 Å, 7 Mg at 3.04–3.25 Å, 1 Pu at 3.55 Å
Mg ×3; neighbours 3 Mg at 3.14 Å, 12 Al at 3.17–3.21 Å, 1 Pu at 3.31 Å
Mg ×9; neighbours 5 Al at 2.80–3.12 Å, 1 Pu at 3.08 Å, 7 Mg at 3.11–3.41 Å
Mg ×18; neighbours 4 Al at 2.93–3.18 Å, 8 Mg at 3.04–3.51 Å
Al ×9; neighbours 3 Al at 2.66–2.76 Å, 8 Mg at 2.80–3.21 Å
Al ×9; neighbours 3 Al at 2.66–2.75 Å, 6 Mg at 2.83–3.17 Å, 1 Pu at 3.21 Å
Al ×18; neighbours 3 Al at 2.69–2.77 Å, 7 Mg at 2.93–3.20 Å, 1 Pu at 3.19 Å
Volume 578.9 Å³ per formula unit, formation energy -48 kcal/mol
Same arrangement of atoms: Mg16ZrAl12, Mg16ErAl12, Mg16DyAl12

YbCrO3
Space group Pm-3m (No. 221), 5 atoms in the conventional cell
Cell: a = 3.762 Å
Yb ×1; neighbours 12 O at 2.66 Å
Cr ×1; neighbours 6 O at 1.88 Å
O ×3; neighbours 2 Cr at 1.88 Å, 4 Yb at 2.66 Å
Volume 53.2 Å³ per formula unit, formation energy -313 kcal/mol
Same arrangement of atoms: RbAuF3, CsCaI3, CsTmH3, CaOsO3

NaBrO2
Space group P2_1/c (No. 14), 16 atoms in the conventional cell
Cell: a = 4.497 Å, b = 7.687 Å, c = 7.418 Å, β = 91.52 °
Na ×4; neighbours 5 O at 2.33–2.62 Å
Br ×4; neighbours 2 O at 1.73 Å
O ×4; neighbours 1 Br at 1.73 Å, 2 Na at 2.33–2.35 Å
O ×4; neighbours 1 Br at 1.73 Å, 3 Na at 2.39–2.62 Å
Volume 64.1 Å³ per formula unit, formation energy -63 kcal/mol

LiCoP2O7
Space group C2 (No. 5), 22 atoms in the conventional cell
Cell: a = 6.444 Å, b = 8.034 Å, c = 4.466 Å, β = 103.52 °
Li ×2; neighbours 4 O at 2.05 Å
Co ×2; neighbours 6 O at 1.94–2.01 Å
P ×4; neighbours 4 O at 1.50–1.59 Å
O ×4; neighbours 1 P at 1.52 Å, 1 Co at 1.99 Å, 1 Li at 2.05 Å
O ×4; neighbours 1 P at 1.50 Å, 1 Co at 1.94 Å
O ×4; neighbours 1 P at 1.52 Å, 1 Co at 2.01 Å, 1 Li at 2.06 Å
O ×2; neighbours 2 P at 1.59 Å
Volume 112.4 Å³ per formula unit, formation energy -567 kcal/mol